## Crystal structures of SrCa7Mn7CrO22 (calculated, ±20 kJ/mol)

a) P1, 432.8 Å³ per formula unit, energy above the lowest 0.0 kJ/mol; a = 10.634 Å, b = 10.669 Å, c = 15.259 Å, α = 90.0 °, β = 89.7 °, γ = 89.5 °
   Sr: 8 to 11 O at 2.37–3.37 Å
   Ca: 6 to 12 O at 2.22–3.14 Å
   Mn: 4 to 6 O at 1.80–2.39 Å
   Cr: 4 to 6 O at 1.69–2.12 Å
   O: 0 to 2 Mn at 1.80–2.39 Å, 0 to 4 Ca at 2.22–3.14 Å, 0 to 3 Sr at 2.37–3.37 Å, 0 to 2 Cr at 1.69–2.12 Å
b) P1, 427.1 Å³ per formula unit, energy above the lowest 8.0 kJ/mol; a = 7.489 Å, b = 7.522 Å, c = 7.584 Å, α = 90.2 °, β = 90.4 °, γ = 90.5 °
   Sr: 10 O at 2.42–3.07 Å
   Ca: 9 to 10 O at 2.21–3.14 Å
   Mn: 5 to 6 O at 1.86–2.35 Å
   Cr: 5 O at 1.72–1.98 Å
   O: 0 to 1 Cr at 1.72–1.98 Å, 1 to 2 Mn at 1.86–2.35 Å, 2 to 4 Ca at 2.21–3.14 Å, 0 to 1 Sr at 2.42–3.07 Å

---

## Crystal structures of SrMg14CrO16 (±5 kcal/mol)

a) P4/mmm, 315.8 Å³ per formula unit, energy above the lowest 3.1 kcal/mol
   Sr: 6 O at 2.18–2.31 Å
   Mg: 6 O at 1.94–2.21 Å
   Cr: 6 O at 2.11–2.18 Å
   O: 4 to 6 Mg at 1.94–2.21 Å, 0 to 2 Sr at 2.18–2.31 Å, 0 to 2 Cr at 2.11–2.18 Å
b) Pmmm, 316.2 Å³ per formula unit, energy above the lowest 0.0 kcal/mol
   Sr: 6 O at 2.16–2.33 Å
   Mg: 6 O at 1.97–2.24 Å
   Cr: 6 O at 1.96–2.27 Å
   O: 4 to 6 Mg at 1.97–2.24 Å, 0 to 2 Sr at 2.16–2.33 Å, 0 to 2 Cr at 1.96–2.27 Å

---

## Relaxed crystal structures (±0.05 eV/atom)

SrCa7Mn6Cr2O22
Space group P1 (No. 1), 38 atoms in the conventional cell
Cell: a = 7.447 Å, b = 7.534 Å, c = 7.571 Å, α = 90.32 °, β = 90.07 °, γ = 90.32 °
Sr ×1 at 0.2413 0.2524 0.2553; neighbours 10 O at 2.40–3.05 Å
Ca ×1 at 0.2499 0.2762 0.7648; neighbours 10 O at 2.41–3.07 Å
Ca ×1 at 0.2622 0.7603 0.2622; neighbours 9 O at 2.26–2.92 Å
Ca ×1 at 0.2591 0.7634 0.7784; neighbours 10 O at 2.31–3.12 Å
Ca ×1 at 0.7362 0.2442 0.2472; neighbours 10 O at 2.31–3.09 Å
Ca ×1 at 0.7416 0.2396 0.7368; neighbours 11 O at 2.38–3.15 Å
Ca ×1 at 0.7592 0.7378 0.2313; neighbours 10 O at 2.26–3.09 Å
Ca ×1 at 0.7432 0.7229 0.7157; neighbours 9 O at 2.33–3.02 Å
Mn ×1 at 0.0005 0.9952 0.5082; neighbours 5 O at 1.88–1.97 Å
Mn ×1 at 0.0009 0.5043 0.9969; neighbours 6 O at 1.88–1.97 Å
Mn ×1 at 0.0026 0.5003 0.4906; neighbours 6 O at 1.91–1.96 Å
Mn ×1 at 0.5031 0.9960 0.5009; neighbours 6 O at 1.84–1.95 Å
Mn ×1 at 0.5029 0.5075 0.9922; neighbours 5 O at 1.86–1.90 Å
Mn ×1 at 0.4957 0.4999 0.5040; neighbours 5 O at 1.87–1.92 Å
Cr ×1 at 0.9956 0.9960 0.9756; neighbours 5 O at 1.70–1.97 Å
Cr ×1 at 0.5081 0.0014 0.0111; neighbours 6 O at 1.93–2.05 Å
O ×1 at 0.9541 0.9483 0.7598; neighbours 1 Cr at 1.70 Å, 1 Mn at 1.97 Å, 3 Ca at 2.33–2.72 Å
O ×1 at 0.9597 0.4589 0.2434; neighbours 2 Mn at 1.92 Å, 2 Ca at 2.31–2.59 Å, 1 Sr at 2.62 Å
O ×1 at 0.0356 0.5414 0.7419; neighbours 2 Mn at 1.94–1.97 Å, 4 Ca at 2.37–3.15 Å
O ×1 at 0.4703 0.0288 0.2619; neighbours 1 Mn at 1.84 Å, 1 Cr at 1.93 Å, 1 Sr at 2.40 Å, 3 Ca at 2.54–3.09 Å
O ×1 at 0.5393 0.9665 0.7517; neighbours 1 Mn at 1.93 Å, 1 Cr at 1.99 Å, 3 Ca at 2.40–2.59 Å
O ×1 at 0.4655 0.5373 0.7473; neighbours 2 Mn at 1.88 Å, 4 Ca at 2.31–3.05 Å
O ×1 at 0.2411 0.0291 0.9860; neighbours 2 Cr at 1.85–2.01 Å, 3 Ca at 2.51–2.92 Å, 1 Sr at 2.64 Å
O ×1 at 0.2501 0.9531 0.5240; neighbours 2 Mn at 1.89–1.92 Å, 3 Ca at 2.41–3.03 Å, 1 Sr at 3.05 Å
O ×1 at 0.2527 0.4748 0.0282; neighbours 2 Mn at 1.90 Å, 1 Sr at 2.41 Å, 3 Ca at 2.49–2.89 Å
O ×1 at 0.2528 0.5223 0.4428; neighbours 2 Mn at 1.87–1.91 Å, 3 Ca at 2.26–3.12 Å, 1 Sr at 2.47 Å
O ×1 at 0.7759 0.9924 0.0752; neighbours 2 Cr at 1.80–2.05 Å, 2 Ca at 2.26–2.32 Å
O ×1 at 0.7545 0.0381 0.4705; neighbours 2 Mn at 1.88–1.91 Å, 4 Ca at 2.31–3.02 Å
O ×1 at 0.7540 0.5458 0.9735; neighbours 2 Mn at 1.88–1.90 Å, 4 Ca at 2.37–3.09 Å
O ×1 at 0.7493 0.4637 0.5165; neighbours 2 Mn at 1.91 Å, 4 Ca at 2.38–3.00 Å
O ×1 at 0.9738 0.2551 0.9548; neighbours 1 Mn at 1.91 Å, 1 Cr at 1.97 Å, 3 Ca at 2.39–2.84 Å, 1 Sr at 3.02 Å
O ×1 at 0.0373 0.2458 0.5257; neighbours 2 Mn at 1.91–1.96 Å, 3 Ca at 2.41–3.08 Å, 1 Sr at 2.55 Å
O ×1 at 0.0368 0.7532 0.0458; neighbours 1 Mn at 1.93 Å, 1 Cr at 1.93 Å, 3 Ca at 2.34–2.62 Å
O ×1 at 0.9690 0.7491 0.4518; neighbours 2 Mn at 1.91 Å, 3 Ca at 2.29–2.62 Å
O ×1 at 0.5375 0.2606 0.9956; neighbours 1 Mn at 1.88 Å, 1 Cr at 1.97 Å, 3 Ca at 2.41–2.77 Å, 1 Sr at 2.96 Å
O ×1 at 0.4681 0.2476 0.5297; neighbours 2 Mn at 1.92 Å, 3 Ca at 2.42–2.93 Å, 1 Sr at 2.68 Å
O ×1 at 0.4809 0.7472 0.0482; neighbours 1 Mn at 1.86 Å, 1 Cr at 1.95 Å, 3 Ca at 2.30–2.63 Å
O ×1 at 0.5395 0.7435 0.4544; neighbours 2 Mn at 1.90–1.95 Å, 3 Ca at 2.35–2.53 Å
Volume 424.7 Å³ per formula unit, formation energy -2.562 eV/atom

Ni4O3
Space group Pm-3m (No. 221), 7 atoms in the conventional cell
Cell: a = 4.084 Å
Ni ×3 at 0.0000 0.5000 0.0000; neighbours 4 O at 2.04 Å
Ni ×1 at 0.5000 0.5000 0.5000; neighbours 6 O at 2.04 Å
O ×3 at 0.5000 0.0000 0.5000; neighbours 6 Ni at 2.04 Å
Volume 68.1 Å³ per formula unit, formation energy -0.842 eV/atom

Ca4RuN4
Space group P-1 (No. 2), 18 atoms in the conventional cell
Cell: a = 6.015 Å, b = 6.047 Å, c = 8.551 Å, α = 87.70 °, β = 70.53 °, γ = 69.33 °
Ca ×2 at 0.7306 0.7860 0.8465; neighbours 5 N at 2.39–2.58 Å
Ca ×2 at 0.1915 0.7252 0.0186; neighbours 4 N at 2.35–2.47 Å
Ca ×2 at 0.0596 0.7351 0.4303; neighbours 5 N at 2.33–2.60 Å
Ca ×2 at 0.5716 0.2069 0.3793; neighbours 6 N at 2.45–2.88 Å
Ru ×2 at 0.6200 0.6975 0.2435; neighbours 4 N at 1.81–2.10 Å
N ×2 at 0.2993 0.9834 0.3842; neighbours 1 Ru at 2.10 Å, 5 Ca at 2.33–2.50 Å
N ×2 at 0.7315 0.9457 0.1089; neighbours 1 Ru at 2.02 Å, 5 Ca at 2.35–2.58 Å
N ×2 at 0.4183 0.5224 0.2023; neighbours 1 Ru at 1.99 Å, 5 Ca at 2.36–2.50 Å
N ×2 at 0.1680 0.5029 0.6613; neighbours 1 Ru at 1.81 Å, 5 Ca at 2.51–2.88 Å
Volume 136.7 Å³ per formula unit, formation energy -0.593 eV/atom

MgFeTi4O10
Space group Amm2 (No. 38), 32 atoms in the conventional cell
Cell: a = 10.017 Å, b = 3.732 Å, c = 9.691 Å
Mg ×2 at 0.5000 0.0000 0.8035; neighbours 6 O at 1.99–2.20 Å
Ti ×4 at 0.6816 0.5000 0.6325; neighbours 6 O at 1.79–2.17 Å
Ti ×4 at 0.8155 0.0000 0.8650; neighbours 6 O at 1.81–2.16 Å
Fe ×2 at 0.0000 0.5000 0.6944; neighbours 6 O at 2.00–2.25 Å
O ×2 at 0.0000 0.0000 0.7914; neighbours 2 Ti at 1.98 Å, 2 Fe at 2.09 Å
O ×2 at 0.5000 0.5000 0.7173; neighbours 2 Ti at 2.00 Å, 2 Mg at 2.04 Å
O ×4 at 0.1382 0.5000 0.5454; neighbours 2 Ti at 1.81–1.99 Å, 1 Fe at 2.00 Å
O ×4 at 0.3643 0.0000 0.9540; neighbours 2 Ti at 1.79–2.00 Å, 1 Mg at 1.99 Å
O ×4 at 0.1921 0.5000 0.8139; neighbours 3 Ti at 1.93–2.17 Å, 1 Fe at 2.25 Å
O ×4 at 0.3122 0.0000 0.6860; neighbours 3 Ti at 1.94–2.16 Å, 1 Mg at 2.20 Å
Volume 181.1 Å³ per formula unit, formation energy -3.050 eV/atom

CeH8S2O12
Space group Pnma (No. 62), 92 atoms in the conventional cell
Cell: a = 14.575 Å, b = 11.037 Å, c = 5.580 Å
Ce ×4 at 0.1711 0.7500 0.6212; neighbours 8 O at 2.29–2.38 Å
H ×8 at 0.3267 0.6799 0.9514; neighbours 1 O at 0.98 Å
H ×8 at 0.0087 0.6248 0.3711; neighbours 1 O at 0.98 Å
H ×8 at 0.0962 0.5530 0.2984; neighbours 1 O at 0.98 Å
H ×8 at 0.9870 0.6793 0.8499; neighbours 1 O at 0.98 Å
S ×8 at 0.3497 0.5539 0.3790; neighbours 4 O at 1.46–1.49 Å
O ×8 at 0.3302 0.4226 0.3524; neighbours 1 S at 1.48 Å, 1 Ce at 2.30 Å
O ×8 at 0.2600 0.6165 0.4081; neighbours 1 S at 1.49 Å, 1 Ce at 2.29 Å
O ×8 at 0.4058 0.5700 0.5929; neighbours 1 S at 1.46 Å
O ×8 at 0.3939 0.6012 0.1643; neighbours 1 S at 1.46 Å
O ×4 at 0.3006 0.7500 0.8692; neighbours 2 H at 0.98 Å, 1 Ce at 2.34 Å
O ×8 at 0.0757 0.6246 0.3862; neighbours 2 H at 0.98 Å, 1 Ce at 2.36 Å
O ×4 at 0.0249 0.7500 0.8107; neighbours 2 H at 0.98 Å, 1 Ce at 2.38 Å
Volume 224.4 Å³ per formula unit, formation energy -1.630 eV/atom

LaTh4O10
Space group I4/m (No. 87), 30 atoms in the conventional cell
Cell: a = 8.847 Å, c = 5.590 Å
La ×2 at 0.0000 0.0000 0.5000; neighbours 8 O at 2.48 Å
Th ×8 at 0.6005 0.7999 0.5000; neighbours 8 O at 2.40–2.42 Å
O ×16 at 0.2056 0.1014 0.7561; neighbours 3 Th at 2.40 Å, 1 La at 2.48 Å
O ×4 at 0.5000 0.0000 0.2500; neighbours 4 Th at 2.42 Å
Volume 218.8 Å³ per formula unit, formation energy -3.951 eV/atom

---

## Crystal structures of Sr3Cr2N4 (±7 meV/atom)

A) C2/c, 136.0 Å³ per formula unit, relative energy 118 meV/atom
   Sr: 7 N at 2.60–3.41 Å
   Sr: 6 N at 2.57–2.71 Å
   Cr: 4 N at 1.90–2.01 Å, 1 Cr at 2.53 Å
   N: 2 Cr at 1.93–2.01 Å, 5 Sr at 2.70–2.96 Å
   N: 2 Cr at 1.90–1.95 Å, 5 Sr at 2.57–3.41 Å
B) Pnna, 138.4 Å³ per formula unit, relative energy 0 meV/atom
   Sr: 6 N at 2.50–3.17 Å
   Sr: 6 N at 2.68–2.87 Å
   Cr: 4 N at 1.87 Å, 2 Cr at 2.56 Å
   Cr: 4 N at 1.95–1.97 Å, 2 Cr at 2.56 Å
   N: 2 Cr at 1.88–1.95 Å, 5 Sr at 2.50–3.17 Å
   N: 2 Cr at 1.87–1.97 Å, 4 Sr at 2.55–2.87 Å